# Crystal structures (calculated, machine-learned potential, ±5 kJ/mol per atom)

### MgPd2Bi
Space group Cm (No. 8), 8 atoms in the conventional cell
Cell: a = 9.480 Å, b = 3.529 Å, c = 4.486 Å, β = 107.39 °
Mg ×2; neighbours 7 Pd at 2.75–2.90 Å, 4 Bi at 3.07–3.10 Å
Bi ×2; neighbours 7 Pd at 2.78–2.86 Å, 4 Mg at 3.07–3.10 Å, 2 Bi at 3.53 Å
Pd ×2; neighbours 3 Mg at 2.75–2.78 Å, 4 Bi at 2.85–2.86 Å, 4 Pd at 3.02–3.17 Å
Pd ×2; neighbours 3 Bi at 2.78–2.79 Å, 4 Mg at 2.81–2.90 Å, 4 Pd at 3.02–3.17 Å
Volume 71.6 Å³ per formula unit, formation energy −177 kJ/mol

### Mg6BiSb
Space group Cmmm (No. 65), 16 atoms in the conventional cell
Cell: a = 9.030 Å, b = 9.052 Å, c = 4.514 Å
Mg ×4; neighbours 8 Mg at 3.19 Å, 2 Sb at 3.20 Å, 2 Bi at 3.20 Å
Mg ×4; neighbours 8 Mg at 3.15–3.24 Å, 2 Sb at 3.17 Å, 2 Bi at 3.22 Å
Mg ×4; neighbours 8 Mg at 3.15–3.24 Å, 2 Sb at 3.17 Å, 2 Bi at 3.21 Å
Bi ×2; neighbours 12 Mg at 3.20–3.22 Å
Sb ×2; neighbours 12 Mg at 3.17–3.20 Å
Volume 184.5 Å³ per formula unit, formation energy −127 kJ/mol